SmPtGe polymorphs (computed, machine-learned potential, ±7 meV/atom)

1) Pnma, 58.7 Å³ per formula unit, energy above the lowest 8 meV/atom; a = 7.100 Å, b = 4.384 Å, c = 7.538 Å
   Sm (0.495, 0.250, 0.704): 6 Pt at 3.01–3.23 Å, 6 Ge at 3.03–3.22 Å, 6 Sm at 3.62–4.38 Å
   Ge (0.313, 0.250, 0.087): 4 Pt at 2.55–2.78 Å, 6 Sm at 3.03–3.22 Å
   Pt (0.704, 0.250, 0.085): 4 Ge at 2.55–2.78 Å, 6 Sm at 3.01–3.23 Å

2) C2/m, 59.3 Å³ per formula unit, energy above the lowest 80 meV/atom; a = 10.406 Å, b = 4.324 Å, c = 7.112 Å, β = 132.2 °
   Sm (0.551, 0.000, 0.314): 6 Pt at 3.00–3.29 Å, 6 Ge at 3.05–3.30 Å, 6 Sm at 3.45–4.32 Å
   Ge (0.840, 0.000, 0.909): 3 Pt at 2.50–2.74 Å, 1 Ge at 2.65 Å, 6 Sm at 3.05–3.30 Å
   Pt (0.678, 0.500, 0.723): 3 Ge at 2.50–2.74 Å, 1 Pt at 2.82 Å, 6 Sm at 3.00–3.29 Å

3) Pmmn, 58.7 Å³ per formula unit, energy above the lowest 0 meV/atom; a = 4.385 Å, b = 14.231 Å, c = 7.528 Å; origin choice 2
   Sm (0.250, 0.498, 0.708): 6 Pt at 2.95–3.17 Å, 6 Ge at 3.04–3.21 Å, 8 Sm at 3.59–4.92 Å
   Sm (0.250, 0.750, 0.791): 6 Pt at 3.07–3.11 Å, 6 Ge at 3.17–3.20 Å, 8 Sm at 3.64–4.93 Å
   Sm (0.250, 0.250, 0.795): 6 Ge at 3.01–3.08 Å, 6 Pt at 3.21–3.23 Å, 8 Sm at 3.59–4.93 Å
   Ge (0.250, 0.401, 0.088): 4 Pt at 2.54–2.82 Å, 6 Sm at 3.04–3.20 Å
   Ge (0.250, 0.845, 0.411): 3 Pt at 2.55–2.59 Å, 1 Ge at 2.71 Å, 6 Sm at 3.01–3.21 Å
   Pt (0.250, 0.358, 0.418): 3 Ge at 2.55 Å, 6 Sm at 2.95–3.23 Å, 1 Pt at 3.09 Å
   Pt (0.250, 0.901, 0.083): 4 Ge at 2.54–2.82 Å, 6 Sm at 3.03–3.21 Å


SmPtSb polymorphs (±0.5 kcal/mol)

1) I-4m2, 75.5 Å³ per formula unit, energy above the lowest 0.0 kcal/mol; a = 4.039 Å, c = 9.252 Å
   Sm (0.000, 0.500, 0.250): 4 Pt at 3.07 Å, 4 Sb at 3.07 Å, 4 Sm at 4.04 Å
   Sb (0.000, 0.000, 0.500): 4 Pt at 2.86 Å, 4 Sm at 3.07 Å
   Pt (0.000, 0.000, 0.000): 4 Sb at 2.86 Å, 4 Sm at 3.07 Å
2) F-43m, 73.9 Å³ per formula unit, energy above the lowest 5.3 kcal/mol; a = 6.660 Å
   Sm (0.000, 0.000, 0.500): 4 Sb at 2.88 Å, 6 Pt at 3.33 Å, 12 Sm at 4.71 Å
   Sb (0.750, 0.750, 0.250): 4 Sm at 2.88 Å, 4 Pt at 2.88 Å
   Pt (0.500, 0.000, 0.500): 4 Sb at 2.88 Å, 6 Sm at 3.33 Å


SmRuGe polymorphs

A) Pnma, 56.6 Å³ per formula unit, relative energy 0.6 kcal/mol; a = 7.178 Å, b = 4.455 Å, c = 7.086 Å
   Sm (0.980, 0.250, 0.686): 6 Ru at 2.95–3.57 Å, 6 Ge at 3.07–3.24 Å, 6 Sm at 3.47–4.45 Å
   Ge (0.303, 0.250, 0.394): 4 Ru at 2.51–2.57 Å, 6 Sm at 3.07–3.24 Å
   Ru (0.150, 0.250, 0.066): 4 Ge at 2.51–2.57 Å, 6 Sm at 2.95–3.57 Å, 2 Ru at 3.24 Å

B) P4/nmm, 60.5 Å³ per formula unit, relative energy 0.0 kcal/mol; a = 4.265 Å, c = 6.648 Å; origin choice 2
   Sm (0.250, 0.250, 0.314): 4 Ru at 2.98 Å, 6 Ge at 3.11–3.41 Å, 8 Sm at 3.90–4.26 Å
   Ge (0.250, 0.250, 0.801): 4 Ru at 2.51 Å, 6 Sm at 3.11–3.41 Å
   Ru (0.250, 0.750, 0.000): 4 Ge at 2.51 Å, 4 Sm at 2.98 Å, 4 Ru at 3.02 Å


SmS2 polymorphs (±7 meV/atom)

A) P4/nmm, 60.4 Å³ per formula unit, relative energy 87 meV/atom; a = 3.892 Å, c = 7.981 Å; origin choice 2
   Sm (0.750, 0.750, 0.725): 9 S at 2.84–2.94 Å
   S (0.750, 0.250, 0.000): 4 Sm at 2.94 Å
   S (0.750, 0.750, 0.366): 5 Sm at 2.84–2.86 Å
B) P2_1/c, 61.9 Å³ per formula unit, relative energy 0 meV/atom; a = 7.919 Å, b = 3.959 Å, c = 7.894 Å, β = 90.0 °
   Sm (0.276, 0.713, 0.130): 9 S at 2.79–3.08 Å
   S (0.003, 0.160, 0.109): 1 S at 2.13 Å, 4 Sm at 2.80–3.08 Å
   S (0.634, 0.739, 0.125): 5 Sm at 2.79–3.05 Å
C) Pm, 68.2 Å³ per formula unit, relative energy 164 meV/atom; a = 5.234 Å, b = 5.059 Å, c = 5.300 Å, β = 103.7 °
   Sm (0.664, 0.500, 0.305): 8 S at 2.74–2.95 Å
   Sm (0.050, 0.000, 0.908): 8 S at 2.76–3.11 Å
   S (0.520, 0.292, 0.770): 1 S at 2.10 Å, 4 Sm at 2.94–3.11 Å
   S (0.126, 0.500, 0.120): 4 Sm at 2.75–2.81 Å
   S (0.870, 0.000, 0.375): 4 Sm at 2.74–2.85 Å